## Relaxed crystal structures (calculated, ±5 kJ/mol per atom)

### RuN6Cl3O2
Space group Pna2_1 (No. 33), 48 atoms in the conventional cell
Cell: a = 13.040 Å, b = 12.356 Å, c = 6.178 Å
Ru ×4 at 0.6647 0.4758 0.0732
N ×4 at 0.6448 0.1708 0.3554
N ×4 at 0.7925 0.5832 0.0995
N ×4 at 0.9415 0.4369 0.5568
N ×4 at 0.5794 0.3988 0.8569
N ×4 at 0.8581 0.4465 0.5724
N ×4 at 0.8905 0.9677 0.8028
Cl ×4 at 0.7806 0.3341 0.0537
Cl ×4 at 0.8903 0.1331 0.4050
Cl ×4 at 0.5111 0.2933 0.9369
O ×4 at 0.6106 0.2382 0.4546
O ×4 at 0.6806 0.1304 0.7511
Volume 248.8 Å³ per formula unit, formation energy 408 kJ/mol

---

### RbH2PO4
Space group Cc (No. 9), 32 atoms in the conventional cell
Cell: a = 7.205 Å, b = 10.722 Å, c = 6.497 Å, β = 123.65 °
Rb ×4 at 0.8744 0.3669 0.4975
P ×4 at 0.8732 0.8692 0.4962
H ×4 at 0.9509 0.9462 0.9136
H ×4 at 0.0721 0.3384 0.1315
O ×4 at 0.8582 0.8439 0.7143
O ×4 at 0.5160 0.5082 0.0545
O ×4 at 0.1365 0.4060 0.2623
O ×4 at 0.9689 0.2363 0.9302
Volume 104.4 Å³ per formula unit, formation energy -1587 kJ/mol

## Relaxed crystal structure (±3 kJ/mol per atom)

CoFe2O4
Space group P3_221 (No. 154), 42 atoms in the conventional cell
Cell: a = 5.913 Å, c = 14.430 Å
Fe ×6 at 0.9980 0.3353 0.4568; neighbours 4 O at 1.88–1.90 Å
Fe ×6 at 0.5008 0.8353 0.3336; neighbours 6 O at 2.00–2.02 Å
Co ×3 at 0.6708 0.6708 0.5000; neighbours 6 O at 2.06–2.10 Å
Co ×3 at 0.1643 0.1643 0.0000; neighbours 6 O at 2.06–2.09 Å
O ×6 at 0.8205 0.9900 0.4131; neighbours 2 Fe at 1.88–2.00 Å, 2 Co at 2.06 Å
O ×6 at 0.8188 0.5015 0.4129; neighbours 2 Fe at 1.88–2.00 Å, 2 Co at 2.06 Å
O ×6 at 0.6558 0.6628 0.2550; neighbours 3 Fe at 1.90–2.02 Å, 1 Co at 2.09 Å
O ×6 at 0.3464 0.5082 0.4114; neighbours 3 Fe at 1.90–2.02 Å, 1 Co at 2.10 Å
Volume 72.8 Å³ per formula unit, formation energy -1081 kJ/mol